# Relaxed crystal structures (calculated, from a machine-learned potential, ±3 kJ/mol per atom)

BaCaCu4O8
Space group P-31m (No. 162), 14 atoms in the conventional cell
Cell: a = 5.350 Å, c = 7.591 Å
Ba ×1 at 0.0000 0.0000 0.0000
Ca ×1 at 0.0000 0.0000 0.5000
Cu ×4 at 0.3333 0.6667 0.7574
O ×6 at 0.3264 0.3264 0.7042
O ×2 at 0.3333 0.6667 0.0000
Volume 188.2 Å³ per formula unit, formation energy -1479 kJ/mol

---

BaCa2Cu3O5
Space group P4/mmm (No. 123), 22 atoms in the conventional cell
Cell: a = 3.895 Å, c = 20.447 Å
Ba ×2 at 0.5000 0.5000 0.3910
Ca ×2 at 0.5000 0.5000 0.0759
Ca ×2 at 0.5000 0.5000 0.2271
Cu ×2 at 0.0000 0.0000 0.3053
Cu ×2 at 0.0000 0.0000 0.1541
Cu ×1 at 0.0000 0.0000 0.0000
Cu ×1 at 0.0000 0.0000 0.5000
O ×4 at 0.0000 0.5000 0.3092
O ×4 at 0.0000 0.5000 0.1550
O ×2 at 0.0000 0.5000 0.0000
Volume 155.1 Å³ per formula unit, formation energy -1959 kJ/mol

---

Ba3CaCuSi6O17
Space group Ama2 (No. 40), 112 atoms in the conventional cell
Cell: a = 16.018 Å, b = 7.048 Å, c = 14.358 Å
Ba ×8 at 0.1130 0.7423 0.7556
Ba ×4 at 0.7500 0.5331 0.5103
Ca ×4 at 0.5000 0.5000 0.5007
Cu ×4 at 0.5000 0.5000 0.9778
Si ×4 at 0.7500 0.5384 0.8821
Si ×4 at 0.7500 0.0202 0.5871
Si ×8 at 0.5893 0.7650 0.6299
Si ×8 at 0.5946 0.7848 0.8428
O ×8 at 0.5057 0.8045 0.5712
O ×8 at 0.6692 0.8804 0.5852
O ×8 at 0.5751 0.8532 0.7348
O ×4 at 0.7500 0.1740 0.6662
O ×8 at 0.5098 0.6941 0.8824
O ×4 at 0.7500 0.6304 0.9865
O ×8 at 0.6209 0.9680 0.9003
O ×8 at 0.6669 0.6218 0.8310
O ×4 at 0.7500 0.3153 0.8745
O ×8 at 0.6089 0.5433 0.6259
Volume 405.2 Å³ per formula unit, formation energy -8565 kJ/mol

---

TlBaSrCa2Cu3O9
Space group Pm (No. 6), 17 atoms in the conventional cell
Cell: a = 3.794 Å, b = 3.778 Å, c = 15.507 Å, β = 90.10 °
Ba ×1 at 0.5091 0.5000 0.8376
Sr ×1 at 0.5070 0.5000 0.1690
Ca ×1 at 0.5085 0.5000 0.6032
Ca ×1 at 0.5071 0.5000 0.3914
Tl ×1 at 0.0749 0.0000 0.0071
Cu ×1 at 0.0089 0.0000 0.7068
Cu ×1 at 0.0059 0.0000 0.2848
Cu ×1 at 0.0079 0.0000 0.4968
O ×1 at 0.9978 0.0000 0.8739
O ×1 at 0.9833 0.0000 0.1393
O ×1 at 0.5088 0.0000 0.6979
O ×1 at 0.0094 0.5000 0.6973
O ×1 at 0.5058 0.0000 0.2952
O ×1 at 0.0068 0.5000 0.2961
O ×1 at 0.4270 0.5000 0.0100
O ×1 at 0.5079 0.0000 0.4968
O ×1 at 0.0080 0.5000 0.4968
Volume 222.3 Å³ per formula unit, formation energy -3175 kJ/mol

---

Ba2CaCu2Tb2Ti3O14
Space group Pm (No. 6), 24 atoms in the conventional cell
Cell: a = 3.902 Å, b = 3.855 Å, c = 19.439 Å, β = 90.24 °
Ba ×1 at 0.4912 0.5000 0.8142
Ba ×1 at 0.4961 0.5000 0.1847
Ca ×1 at 0.4610 0.5000 0.6113
Tb ×1 at 0.4970 0.5000 0.9998
Tb ×1 at 0.4294 0.5000 0.4000
Ti ×1 at 0.9800 0.0000 0.7030
Ti ×1 at 0.9860 0.0000 0.2987
Ti ×1 at 0.9917 0.0000 0.5017
Cu ×1 at 0.9952 0.0000 0.9177
Cu ×1 at 0.9981 0.0000 0.0823
O ×1 at 0.4975 0.0000 0.6932
O ×1 at 0.0222 0.5000 0.3104
O ×1 at 0.5155 0.0000 0.3095
O ×1 at 0.9936 0.5000 0.6923
O ×1 at 0.4955 0.0000 0.9265
O ×1 at 0.9982 0.5000 0.0737
O ×1 at 0.4982 0.0000 0.0741
O ×1 at 0.9954 0.5000 0.9271
O ×1 at 0.9966 0.0000 0.7965
O ×1 at 0.0067 0.0000 0.2046
O ×1 at 0.0233 0.0000 0.5952
O ×1 at 0.0594 0.0000 0.4006
O ×1 at 0.5261 0.0000 0.4909
O ×1 at 0.0461 0.5000 0.4921
Volume 292.3 Å³ per formula unit, formation energy -7092 kJ/mol

---

Ba2Ca2Cu2TbTi3O14
Space group P4/mmm (No. 123), 24 atoms in the conventional cell
Cell: a = 3.861 Å, c = 19.325 Å
Ba ×2 at 0.0000 0.0000 0.3055
Ca ×2 at 0.0000 0.0000 0.1032
Tb ×1 at 0.0000 0.0000 0.5000
Ti ×2 at 0.5000 0.5000 0.2000
Ti ×1 at 0.5000 0.5000 0.0000
Cu ×2 at 0.5000 0.5000 0.4114
O ×4 at 0.5000 0.0000 0.4288
O ×2 at 0.5000 0.5000 0.0988
O ×2 at 0.5000 0.0000 0.0000
O ×2 at 0.5000 0.5000 0.2994
O ×4 at 0.5000 0.0000 0.1959
Volume 288.0 Å³ per formula unit, formation energy -6790 kJ/mol

---

TlBa2Ca4Cu5O13
Space group Pmm2 (No. 25), 25 atoms in the conventional cell
Cell: a = 3.811 Å, b = 22.108 Å, c = 3.823 Å
Ba ×2 at 0.0000 0.1184 0.9950
Ca ×2 at 0.0000 0.4273 0.9959
Ca ×2 at 0.0000 0.2810 0.9947
Tl ×1 at 0.5000 0.0000 0.4262
Cu ×2 at 0.5000 0.2098 0.4949
Cu ×2 at 0.5000 0.3563 0.4955
Cu ×1 at 0.5000 0.5000 0.4961
O ×2 at 0.5000 0.3579 0.9955
O ×2 at 0.0000 0.3581 0.4955
O ×2 at 0.5000 0.0935 0.5092
O ×2 at 0.5000 0.2166 0.9948
O ×2 at 0.0000 0.2170 0.4941
O ×1 at 0.0000 0.0000 0.0874
O ×1 at 0.5000 0.5000 0.9961
O ×1 at 0.0000 0.5000 0.4961
Volume 322.1 Å³ per formula unit, formation energy -4729 kJ/mol

---

Tl2Ba2CaCu2O8
Space group I4/mmm (No. 139), 30 atoms in the conventional cell
Cell: a = 3.834 Å, c = 29.727 Å
Ba ×4 at 0.5000 0.5000 0.6167
Ca ×2 at 0.5000 0.5000 0.5000
Tl ×4 at 0.5000 0.5000 0.7876
Cu ×4 at 0.0000 0.0000 0.5515
O ×4 at 0.0000 0.0000 0.7806
O ×8 at 0.0000 0.5000 0.9476
O ×4 at 0.0000 0.0000 0.6458
Volume 218.5 Å³ per formula unit, formation energy -2548 kJ/mol